Crystal structures (calculated, ±0.05 eV per atom)

### LiPm2Ru
Space group Fm-3m (No. 225), 16 atoms in the conventional cell
Cell: a = 7.033 Å
Li ×4 at 0.0000 0.0000 0.0000; neighbours 8 Pm at 3.05 Å
Pm ×8 at 0.7500 0.7500 0.7500; neighbours 4 Ru at 3.05 Å, 4 Li at 3.05 Å, 18 Pm at 3.52–4.97 Å
Ru ×4 at 0.5000 0.5000 0.5000; neighbours 8 Pm at 3.05 Å
Volume 87.0 Å³ per formula unit, formation energy -0.57 eV per formula unit

### LiPm2Si
Space group Fm-3m (No. 225), 16 atoms in the conventional cell
Cell: a = 7.135 Å
Li ×4 at 0.5000 0.0000 0.0000; neighbours 8 Pm at 3.09 Å
Pm ×8 at 0.7500 0.7500 0.2500; neighbours 4 Si at 3.09 Å, 4 Li at 3.09 Å, 6 Pm at 3.57 Å
Si ×4 at 0.5000 0.0000 0.5000; neighbours 8 Pm at 3.09 Å
Volume 90.8 Å³ per formula unit, formation energy -1.57 eV per formula unit
Same arrangement of atoms: Ca2HgGa, Sr2AuP, Yb2ZnTl